Crystal structures (computed, from a machine-learned potential, ±1.5 kcal/mol per atom)

### AcAu2Sb
Space group Fm-3m (No. 225), 16 atoms in the conventional cell
Cell: a = 7.314 Å
Ac ×4 at 0.0000 0.0000 0.0000; neighbours 8 Au at 3.17 Å, 6 Sb at 3.66 Å, 12 Ac at 5.17 Å
Sb ×4 at 0.5000 0.5000 0.5000; neighbours 8 Au at 3.17 Å, 6 Ac at 3.66 Å
Au ×8 at 0.2500 0.2500 0.2500; neighbours 4 Sb at 3.17 Å, 4 Ac at 3.17 Å
Volume 97.8 Å³ per formula unit, formation energy -56 kcal/mol
Same arrangement of atoms: LaAu2Pb, AcHg2In, SmAu2Zn, MgPrZn2

### Ac2AuSi
Space group Fm-3m (No. 225), 16 atoms in the conventional cell
Cell: a = 7.689 Å
Ac ×8 at 0.7500 0.7500 0.7500; neighbours 4 Au at 3.33 Å, 4 Si at 3.33 Å, 6 Ac at 3.84 Å
Si ×4 at 0.5000 0.0000 0.5000; neighbours 8 Ac at 3.33 Å
Au ×4 at 0.5000 0.0000 0.0000; neighbours 8 Ac at 3.33 Å
Volume 113.6 Å³ per formula unit, formation energy -50 kcal/mol
Same arrangement of atoms: BeSc2Ru, Er2PdAu, Eu2CdGe, Dy2CdIn

### AcAu2Tl
Space group Fm-3m (No. 225), 16 atoms in the conventional cell
Cell: a = 7.319 Å
Ac ×4 at 0.0000 0.0000 0.0000; neighbours 8 Au at 3.17 Å, 6 Tl at 3.66 Å, 12 Ac at 5.17 Å
Tl ×4 at 0.5000 0.5000 0.5000; neighbours 8 Au at 3.17 Å, 6 Ac at 3.66 Å
Au ×8 at 0.7500 0.7500 0.2500; neighbours 4 Ac at 3.17 Å, 4 Tl at 3.17 Å
Volume 98.0 Å³ per formula unit, formation energy -49 kcal/mol
Same arrangement of atoms: PmErPd2, LiPrZn2

### YbAcAu2
Space group Fm-3m (No. 225), 16 atoms in the conventional cell
Cell: a = 7.460 Å
Ac ×4 at 0.0000 0.0000 0.0000; neighbours 8 Au at 3.23 Å, 6 Yb at 3.73 Å, 12 Ac at 5.27 Å
Yb ×4 at 0.0000 0.5000 0.0000; neighbours 8 Au at 3.23 Å, 6 Ac at 3.73 Å
Au ×8 at 0.2500 0.2500 0.2500; neighbours 4 Yb at 3.23 Å, 4 Ac at 3.23 Å
Volume 103.8 Å³ per formula unit, formation energy -67 kcal/mol
Same arrangement of atoms: CeAu2In, Li2PmSi